Crystal structures (calculated, ±0.05 eV/atom)

VO2
Space group Pbca (No. 61), 24 atoms in the conventional cell
Cell: a = 5.068 Å, b = 9.037 Å, c = 5.328 Å
V ×8; neighbours 6 O at 1.73–2.07 Å
O ×8; neighbours 3 V at 1.73–2.07 Å
O ×8; neighbours 3 V at 1.87–1.99 Å
Volume 30.5 Å³ per formula unit, formation energy −2.484 eV/atom

LiWP4O13
Space group P2_12_12_1 (No. 19), 76 atoms in the conventional cell
Cell: a = 7.131 Å, b = 7.941 Å, c = 16.612 Å
Li ×4; neighbours 4 O at 1.99–2.12 Å
P ×4; neighbours 4 O at 1.46–1.60 Å
P ×4; neighbours 4 O at 1.45–1.59 Å
P ×4; neighbours 4 O at 1.45–1.60 Å
P ×4; neighbours 4 O at 1.46–1.59 Å
W ×4; neighbours 6 O at 1.87–2.01 Å
O ×4; neighbours 2 P at 1.59 Å
O ×4; neighbours 1 P at 1.52 Å, 1 W at 2.00 Å
O ×4; neighbours 1 P at 1.45 Å, 1 Li at 2.03 Å
O ×4; neighbours 1 P at 1.46 Å, 1 Li at 1.99 Å
O ×4; neighbours 1 P at 1.52 Å, 1 W at 1.94 Å
O ×4; neighbours 1 P at 1.52 Å, 1 W at 1.93 Å
O ×4; neighbours 1 P at 1.51 Å, 1 W at 2.01 Å
O ×4; neighbours 1 P at 1.45 Å, 1 Li at 2.09 Å
O ×4; neighbours 1 P at 1.56 Å, 1 W at 1.87 Å
O ×4; neighbours 1 P at 1.46 Å, 1 Li at 2.12 Å
O ×4; neighbours 1 P at 1.57 Å, 1 W at 1.88 Å
O ×4; neighbours 2 P at 1.58 Å
O ×4; neighbours 2 P at 1.59 Å
Volume 235.2 Å³ per formula unit, formation energy −2.335 eV/atom

ErBO3
Space group P-1 (No. 2), 60 atoms in the conventional cell
Cell: a = 7.136 Å, b = 8.900 Å, c = 9.748 Å, α = 81.30 °, β = 85.65 °, γ = 77.06 °
Er ×2; neighbours 10 O at 2.25–2.95 Å
Er ×2; neighbours 10 O at 2.24–3.05 Å
Er ×2; neighbours 8 O at 2.26–2.46 Å
Er ×2; neighbours 8 O at 2.29–2.45 Å
Er ×2; neighbours 8 O at 2.16–3.01 Å
Er ×2; neighbours 8 O at 2.24–2.53 Å
B ×2; neighbours 4 O at 1.43–1.53 Å
B ×2; neighbours 3 O at 1.35–1.40 Å
B ×2; neighbours 3 O at 1.37–1.40 Å
B ×2; neighbours 4 O at 1.45–1.54 Å
B ×2; neighbours 4 O at 1.43–1.54 Å
B ×2; neighbours 4 O at 1.42–1.53 Å
O ×2; neighbours 1 B at 1.45 Å, 3 Er at 2.24–2.46 Å
O ×2; neighbours 1 B at 1.45 Å, 3 Er at 2.25–2.40 Å
O ×2; neighbours 2 B at 1.51–1.54 Å, 2 Er at 2.40–2.44 Å
O ×2; neighbours 2 B at 1.40–1.54 Å, 2 Er at 2.48–2.66 Å
O ×2; neighbours 1 B at 1.42 Å, 3 Er at 2.30–2.47 Å
O ×2; neighbours 1 B at 1.43 Å, 3 Er at 2.28–2.41 Å
O ×2; neighbours 2 B at 1.40–1.53 Å, 2 Er at 2.35–2.43 Å
O ×2; neighbours 2 B at 1.48–1.53 Å, 2 Er at 2.36–2.43 Å
O ×2; neighbours 1 B at 1.45 Å, 3 Er at 2.24–2.95 Å
O ×2; neighbours 1 B at 1.37 Å, 3 Er at 2.23–3.05 Å
O ×2; neighbours 1 B at 1.46 Å, 3 Er at 2.28–2.32 Å
O ×2; neighbours 1 B at 1.37 Å, 3 Er at 2.34–2.38 Å
O ×2; neighbours 1 B at 1.36 Å, 3 Er at 2.28–2.43 Å
O ×2; neighbours 1 B at 1.44 Å, 3 Er at 2.16–2.57 Å
O ×2; neighbours 1 B at 1.35 Å, 3 Er at 2.33–2.45 Å
O ×2; neighbours 1 B at 1.43 Å, 3 Er at 2.32–2.37 Å
O ×2; neighbours 1 B at 1.49 Å, 4 Er at 2.30–3.04 Å
O ×2; neighbours 1 B at 1.50 Å, 4 Er at 2.27–3.01 Å
Volume 49.7 Å³ per formula unit, formation energy −3.433 eV/atom

Eu3Cr
Space group Pm-3m (No. 221), 4 atoms in the conventional cell
Cell: a = 5.239 Å
Eu ×3; neighbours 4 Cr at 3.70 Å, 8 Eu at 3.70 Å
Cr ×1; neighbours 12 Eu at 3.70 Å
Volume 143.8 Å³ per formula unit, formation energy 0.387 eV/atom
Same arrangement of atoms: LiPd3, Zr3Tl, NaLa3, KSr3

MgFeBiO5
Space group P1 (No. 1), 64 atoms in the conventional cell
Cell: a = 5.155 Å, b = 10.048 Å, c = 15.291 Å, α = 91.23 °, β = 90.82 °, γ = 91.13 °
Mg: neighbours 6 O at 1.95–2.23 Å
Fe: neighbours 5 O at 1.77–2.03 Å
Bi: neighbours 6 to 7 O at 2.01–2.86 Å
O: neighbours 0 to 2 Fe at 1.77–2.03 Å, 0 to 2 Bi at 2.01–2.86 Å, 0 to 2 Mg at 1.95–2.23 Å
Volume 99.0 Å³ per formula unit, formation energy −1.579 eV/atom

NaY2Hf2P3S3O24
Space group P1 (No. 1), 105 atoms in the conventional cell
Cell: a = 8.878 Å, b = 8.908 Å, c = 23.222 Å, α = 89.59 °, β = 89.96 °, γ = 60.13 °
Na: neighbours 4 to 6 O at 2.29–2.87 Å
Y: neighbours 6 O at 2.13–2.34 Å
Hf: neighbours 6 O at 1.96–2.19 Å
P: neighbours 4 O at 1.50–1.57 Å
S: neighbours 4 O at 1.45–1.49 Å
O: neighbours 0 to 1 P at 1.50–1.57 Å, 0 to 1 Hf at 1.96–2.19 Å, 0 to 1 S at 1.45–1.49 Å, 0 to 1 Y at 2.13–2.34 Å, 0 to 1 Na at 2.29–2.87 Å
Volume 530.8 Å³ per formula unit, formation energy −2.731 eV/atom